Mixtures of solids and their lowest-energy products at 0 K (computed, from a machine-learned potential)

3 SnI2 + 2 Y ⟶ 3 Sn + 2 YI3   -194 ± 5 kcal/mol
2 Sb2S3 + 3 Ag ⟶ Sb + 3 AgSbS2   -1 ± 10 kcal/mol
La2S3 + In: no products of lower energy found